## Relaxed crystal structures (computed, ±4 kJ/mol per atom)

US2O9
Space group Pca2_1 (No. 29), 96 atoms in the conventional cell
Cell: a = 10.740 Å, b = 8.179 Å, c = 16.552 Å
U ×4; neighbours 7 O at 1.75–2.43 Å
U ×4; neighbours 7 O at 1.75–2.44 Å
S ×4; neighbours 4 O at 1.44–1.59 Å
S ×4; neighbours 4 O at 1.41–1.65 Å
S ×4; neighbours 4 O at 1.41–1.65 Å
S ×4; neighbours 4 O at 1.44–1.58 Å
O ×4; neighbours 1 U at 1.75 Å
O ×4; neighbours 1 U at 1.75 Å
O ×4; neighbours 1 U at 1.75 Å
O ×4; neighbours 1 U at 1.75 Å
O ×4; neighbours 1 S at 1.44 Å, 1 U at 2.43 Å
O ×4; neighbours 1 S at 1.44 Å, 1 U at 2.40 Å
O ×4; neighbours 1 S at 1.44 Å, 1 U at 2.44 Å
O ×4; neighbours 2 S at 1.59–1.65 Å
O ×4; neighbours 1 S at 1.41 Å
O ×4; neighbours 1 S at 1.46 Å, 1 U at 2.41 Å
O ×4; neighbours 1 S at 1.44 Å, 1 U at 2.39 Å
O ×4; neighbours 1 S at 1.41 Å
O ×4; neighbours 1 S at 1.44 Å, 1 U at 2.41 Å
O ×4; neighbours 1 S at 1.45 Å, 1 U at 2.41 Å
O ×4; neighbours 2 S at 1.58–1.65 Å
O ×4; neighbours 1 S at 1.44 Å, 1 U at 2.39 Å
O ×4; neighbours 1 S at 1.44 Å, 1 U at 2.40 Å
O ×4; neighbours 1 S at 1.44 Å, 1 U at 2.43 Å
Volume 181.7 Å³ per formula unit, formation energy -2368 kJ/mol

US2O9
Space group P-1 (No. 2), 24 atoms in the conventional cell
Cell: a = 6.439 Å, b = 6.815 Å, c = 7.972 Å, α = 87.56 °, β = 78.31 °, γ = 75.46 °
U ×2; neighbours 7 O at 1.75–2.43 Å
S ×2; neighbours 4 O at 1.44–1.59 Å
S ×2; neighbours 4 O at 1.41–1.66 Å
O ×2; neighbours 1 U at 1.75 Å
O ×2; neighbours 1 U at 1.75 Å
O ×2; neighbours 1 S at 1.44 Å, 1 U at 2.42 Å
O ×2; neighbours 1 S at 1.44 Å, 1 U at 2.41 Å
O ×2; neighbours 1 S at 1.44 Å, 1 U at 2.43 Å
O ×2; neighbours 2 S at 1.59–1.66 Å
O ×2; neighbours 1 S at 1.41 Å
O ×2; neighbours 1 S at 1.45 Å, 1 U at 2.40 Å
O ×2; neighbours 1 S at 1.45 Å, 1 U at 2.39 Å
Volume 165.8 Å³ per formula unit, formation energy -2375 kJ/mol

YU2S3O2
Space group I4/mmm (No. 139), 16 atoms in the conventional cell
Cell: a = 3.817 Å, c = 20.892 Å
Y ×2; neighbours 6 S at 2.70 Å
U ×4; neighbours 4 O at 2.33 Å, 4 S at 2.95 Å
S ×4; neighbours 1 Y at 2.70 Å, 4 U at 2.95 Å
S ×2; neighbours 4 Y at 2.70 Å
O ×4; neighbours 4 U at 2.33 Å
Volume 152.2 Å³ per formula unit, formation energy -2158 kJ/mol

Y2U3S5O3
Space group Pnma (No. 62), 52 atoms in the conventional cell
Cell: a = 14.030 Å, b = 3.872 Å, c = 18.618 Å
Y ×4; neighbours 2 O at 2.39–2.57 Å, 6 S at 2.79–2.99 Å
Y ×4; neighbours 6 S at 2.65–2.86 Å
U ×4; neighbours 3 O at 2.25–2.29 Å, 5 S at 2.75–3.51 Å
U ×4; neighbours 4 O at 2.38–2.40 Å, 4 S at 2.93 Å
U ×4; neighbours 3 O at 2.27–2.31 Å, 4 S at 2.75–2.96 Å
S ×4; neighbours 2 Y at 2.65 Å, 2 U at 2.81 Å
S ×4; neighbours 3 U at 2.75–2.90 Å, 2 Y at 2.85 Å
S ×4; neighbours 3 Y at 2.72–2.99 Å, 2 U at 2.93 Å
S ×4; neighbours 4 U at 2.75–3.51 Å, 2 Y at 2.79 Å
S ×4; neighbours 3 Y at 2.73–2.86 Å, 2 U at 2.96 Å
O ×4; neighbours 3 U at 2.31–2.40 Å, 1 Y at 2.39 Å
O ×4; neighbours 4 U at 2.27–2.38 Å
O ×4; neighbours 3 U at 2.25–2.40 Å, 1 Y at 2.57 Å
Volume 252.8 Å³ per formula unit, formation energy -3430 kJ/mol

VSO4
Space group Pnma (No. 62), 24 atoms in the conventional cell
Cell: a = 8.775 Å, b = 6.672 Å, c = 4.770 Å
V ×4; neighbours 6 O at 2.08–2.24 Å
S ×4; neighbours 4 O at 1.45–1.49 Å
O ×4; neighbours 1 S at 1.49 Å, 2 V at 2.24 Å
O ×4; neighbours 1 S at 1.49 Å, 2 V at 2.14 Å
O ×8; neighbours 1 S at 1.45 Å, 1 V at 2.08 Å
Volume 69.8 Å³ per formula unit, formation energy -1076 kJ/mol

V2S3O12
Space group P2_1/c (No. 14), 68 atoms in the conventional cell
Cell: a = 8.252 Å, b = 8.551 Å, c = 14.162 Å, β = 125.11 °
V ×4; neighbours 6 O at 1.96–2.03 Å
V ×4; neighbours 6 O at 1.94–2.01 Å
S ×4; neighbours 4 O at 1.45–1.47 Å
S ×4; neighbours 4 O at 1.45–1.48 Å
S ×4; neighbours 4 O at 1.45–1.47 Å
O ×4; neighbours 1 S at 1.47 Å, 1 V at 1.94 Å
O ×4; neighbours 1 S at 1.47 Å, 1 V at 2.03 Å
O ×4; neighbours 1 S at 1.47 Å, 1 V at 1.96 Å
O ×4; neighbours 1 S at 1.47 Å, 1 V at 2.01 Å
O ×4; neighbours 1 S at 1.45 Å, 1 V at 1.99 Å
O ×4; neighbours 1 S at 1.46 Å, 1 V at 2.00 Å
O ×4; neighbours 1 S at 1.45 Å, 1 V at 2.01 Å
O ×4; neighbours 1 S at 1.45 Å, 1 V at 2.00 Å
O ×4; neighbours 1 S at 1.46 Å, 1 V at 2.00 Å
O ×4; neighbours 1 S at 1.47 Å, 1 V at 1.98 Å
O ×4; neighbours 1 S at 1.47 Å, 1 V at 1.96 Å
O ×4; neighbours 1 S at 1.48 Å, 1 V at 1.98 Å
Volume 204.4 Å³ per formula unit, formation energy -3068 kJ/mol